Crystal structure (computed, machine-learned potential, ±0.7 kcal/mol per atom)

### Ba12V4O19
Space group P-1 (No. 2), 35 atoms in the conventional cell
Cell: a = 7.804 Å, b = 7.817 Å, c = 10.232 Å, α = 89.95 °, β = 89.97 °, γ = 81.20 °
Ba ×2 at 0.7409 0.7312 0.4998; neighbours 9 O at 2.80–3.18 Å
Ba ×2 at 0.2501 0.2705 0.9994; neighbours 10 O at 2.83–3.39 Å
Ba ×2 at 0.5779 0.4213 0.7540; neighbours 8 O at 2.57–3.05 Å
Ba ×2 at 0.0716 0.9294 0.2357; neighbours 7 O at 2.52–2.92 Å
Ba ×2 at 0.7476 0.2544 0.0747; neighbours 8 O at 2.62–3.13 Å
Ba ×2 at 0.2588 0.7378 0.5748; neighbours 7 O at 2.55–2.89 Å
V ×2 at 0.5019 0.9968 0.7444; neighbours 4 O at 1.79–1.81 Å
V ×2 at 0.9981 0.5027 0.2565; neighbours 4 O at 1.87–1.89 Å
O ×2 at 0.2702 0.0385 0.7187; neighbours 1 V at 1.81 Å, 5 Ba at 2.68–3.39 Å
O ×2 at 0.7556 0.5398 0.2473; neighbours 1 V at 1.87 Å, 5 Ba at 2.57–2.98 Å
O ×2 at 0.5410 0.7647 0.7532; neighbours 1 V at 1.80 Å, 5 Ba at 2.66–3.02 Å
O ×2 at 0.0400 0.2596 0.2792; neighbours 1 V at 1.89 Å, 5 Ba at 2.59–3.31 Å
O ×2 at 0.9220 0.3670 0.6075; neighbours 1 V at 1.89 Å, 5 Ba at 2.55–3.18 Å
O ×2 at 0.4127 0.9065 0.1165; neighbours 1 V at 1.79 Å, 5 Ba at 2.73–3.17 Å
O ×2 at 0.8983 0.4088 0.8897; neighbours 1 V at 1.88 Å, 5 Ba at 2.62–3.01 Å
O ×2 at 0.3825 0.9185 0.3876; neighbours 1 V at 1.80 Å, 5 Ba at 2.65–3.17 Å
O ×1 at 0.5000 0.5000 0.0000; neighbours 6 Ba at 2.62–2.84 Å
O ×1 at 0.0000 0.0000 0.0000; neighbours 6 Ba at 2.52–3.09 Å
O ×1 at 0.5000 0.5000 0.5000; neighbours 6 Ba at 2.55–2.80 Å
Volume 616.9 Å³ per formula unit, formation energy -2330 kcal/mol